# Mixtures of solids and their lowest-energy products at 0 K (calculated)

PbF2 + Mo: no products of lower energy found
TaCl5 + AgCl: no products of lower energy found
3 NiF2 + 2 La = 3 Ni + 2 LaF3   -1469 ± 20 kJ/mol
BN + Ge3N4: no products of lower energy found
NiO + MoO3 = NiMoO4   -43 ± 10 kJ/mol
Sb2O3 + 2 Pr = 2 Sb + Pr2O3   -1083 ± 13 kJ/mol


NiBr2 + WBr6: no products of lower energy found
XeF4 + 2 AgF → 2 AgF2 + XeF2   -1.30 ± 0.07 eV
Ga2O3 + 2 Tb → 2 Ga + Tb2O3   -7.88 ± 0.14 eV
UCl6 + AgCl: no products of lower energy found